Relaxed crystal structure (calculated, ±0.03 eV/atom)

NiS
Space group P6_3/mmc (No. 194), 4 atoms in the conventional cell
Cell: a = 3.418 Å, c = 5.315 Å
Ni ×2 at 0.0000 0.0000 0.5000; neighbours 6 S at 2.38 Å
S ×2 at 0.3333 0.6667 0.7500; neighbours 6 Ni at 2.38 Å
Volume 26.9 Å³ per formula unit, formation energy -0.438 eV/atom